## Crystal structures (computed, from a machine-learned potential, ±0.07 eV per atom)

### Tb3Th
Space group P6_3/mmc (No. 194), 8 atoms in the conventional cell
Cell: a = 7.146 Å, c = 5.721 Å
Tb ×6 at 0.3340 0.1670 0.7500; neighbours 4 Th at 3.52–3.57 Å, 8 Tb at 3.53–3.58 Å
Th ×2 at 0.6667 0.3333 0.2500; neighbours 12 Tb at 3.52–3.57 Å, 6 Th at 5.02 Å
Volume 126.5 Å³ per formula unit, formation energy 0.08 eV per formula unit
Same arrangement of atoms: HfTi3

### Na3P11
Space group Pbcn (No. 60), 56 atoms in the conventional cell
Cell: a = 9.719 Å, b = 12.325 Å, c = 10.311 Å
Na ×4 at 0.0000 0.7463 0.7500; neighbours 5 P at 2.95–2.99 Å
Na ×8 at 0.7572 0.9959 0.0806; neighbours 6 P at 2.88–3.26 Å
P ×4 at 0.0000 0.5059 0.7500; neighbours 2 P at 2.17 Å, 3 Na at 2.96–3.05 Å
P ×8 at 0.6936 0.2329 0.2607; neighbours 3 P at 2.23–2.25 Å, 1 Na at 2.99 Å
P ×8 at 0.6024 0.2005 0.0643; neighbours 3 P at 2.17–2.25 Å, 1 Na at 2.94 Å
P ×8 at 0.5860 0.1111 0.3845; neighbours 3 P at 2.17–2.23 Å, 1 Na at 2.93 Å
P ×8 at 0.5891 0.3882 0.3164; neighbours 3 P at 2.18–2.24 Å, 1 Na at 3.15 Å
P ×8 at 0.0204 0.1442 0.9964; neighbours 2 P at 2.17 Å, 3 Na at 2.88–3.26 Å
Volume 308.8 Å³ per formula unit, formation energy -3.92 eV per formula unit

### MgAu4Se4Cl4O12
Space group P1 (No. 1), 25 atoms in the conventional cell
Cell: a = 5.374 Å, b = 8.611 Å, c = 10.960 Å, α = 90.11 °, β = 103.73 °, γ = 97.63 °
Mg ×1 at 0.0024 0.4644 0.8852; neighbours 4 O at 1.95–2.16 Å, 1 Cl at 2.52 Å
Au ×1 at 0.7632 0.5803 0.1366; neighbours 3 O at 1.96–2.04 Å, 1 Cl at 2.25 Å
Au ×1 at 0.9504 0.0021 0.0132; neighbours 4 O at 1.96–1.99 Å
Au ×1 at 0.3900 0.3602 0.7278; neighbours 1 O at 2.07 Å, 1 Cl at 2.25 Å
Au ×1 at 0.4819 0.0117 0.5144; neighbours 2 O at 1.97–1.99 Å, 2 Cl at 2.27 Å
Se ×1 at 0.9782 0.9101 0.2890; neighbours 3 O at 1.71–1.72 Å
Se ×1 at 0.5582 0.7206 0.8655; neighbours 3 O at 1.64–1.76 Å
Se ×1 at 0.3044 0.3001 0.1388; neighbours 3 O at 1.66–1.73 Å
Se ×1 at 0.9931 0.0730 0.7286; neighbours 3 O at 1.69–1.73 Å
Cl ×1 at 0.7277 0.4942 0.6674; neighbours 1 Au at 2.25 Å, 1 Mg at 2.52 Å
Cl ×1 at 0.7176 0.5520 0.3341; neighbours 1 Au at 2.25 Å
Cl ×1 at 0.7863 0.1858 0.4562; neighbours 1 Au at 2.27 Å
Cl ×1 at 0.2026 0.8159 0.5684; neighbours 1 Au at 2.28 Å
O ×1 at 0.8824 0.0447 0.1794; neighbours 1 Se at 1.71 Å, 1 Au at 1.98 Å
O ×1 at 0.0494 0.3701 0.0514; neighbours 1 Se at 1.66 Å, 1 Mg at 1.97 Å
O ×1 at 0.0281 0.7668 0.1924; neighbours 1 Se at 1.71 Å, 1 Au at 1.99 Å
O ×1 at 0.2973 0.1226 0.0640; neighbours 1 Se at 1.73 Å, 1 Au at 1.96 Å
O ×1 at 0.5450 0.3837 0.0700; neighbours 1 Se at 1.72 Å, 1 Au at 1.96 Å
O ×1 at 0.6018 0.8761 0.9699; neighbours 1 Se at 1.71 Å, 1 Au at 1.99 Å
O ×1 at 0.7874 0.6107 0.9550; neighbours 1 Se at 1.76 Å, 1 Au at 2.04 Å, 1 Mg at 2.08 Å
O ×1 at 0.0817 0.2578 0.7964; neighbours 1 Se at 1.71 Å, 1 Au at 2.07 Å, 1 Mg at 2.16 Å
O ×1 at 0.3006 0.9867 0.3348; neighbours 1 Se at 1.72 Å, 1 Au at 1.97 Å
O ×1 at 0.2848 0.6331 0.8898; neighbours 1 Se at 1.64 Å, 1 Mg at 1.95 Å
O ×1 at 0.0325 0.9532 0.8517; neighbours 1 Se at 1.69 Å, 1 Au at 1.98 Å
O ×1 at 0.6593 0.0553 0.6948; neighbours 1 Se at 1.73 Å, 1 Au at 1.99 Å
Volume 488.1 Å³ per formula unit, formation energy -17.84 eV per formula unit

### KAuSnSe3
Space group P4cc (No. 103), 48 atoms in the conventional cell
Cell: a = 8.179 Å, c = 19.954 Å
K ×2 at 0.5000 0.5000 0.2396; neighbours 8 Se at 3.39–3.57 Å
K ×2 at 0.0000 0.0000 0.4001; neighbours 8 Se at 3.28–3.59 Å
K ×2 at 0.0000 0.0000 0.5961; neighbours 8 Se at 3.26–3.54 Å
K ×2 at 0.5000 0.5000 0.4446; neighbours 8 Se at 3.34–3.51 Å
Sn ×4 at 0.0000 0.5000 0.0895; neighbours 4 Se at 2.51–2.59 Å
Sn ×4 at 0.0000 0.5000 0.9126; neighbours 4 Se at 2.52–2.58 Å
Au ×8 at 0.9958 0.6847 0.2505; neighbours 2 Se at 2.43 Å
Se ×8 at 0.3294 0.1557 0.5008; neighbours 2 Sn at 2.58 Å, 3 K at 3.34–3.59 Å
Se ×8 at 0.3252 0.8074 0.3448; neighbours 1 Au at 2.43 Å, 1 Sn at 2.52 Å, 3 K at 3.28–3.57 Å
Se ×8 at 0.6808 0.1862 0.6570; neighbours 1 Au at 2.43 Å, 1 Sn at 2.51 Å, 2 K at 3.26–3.39 Å
Volume 166.9 Å³ per formula unit, formation energy -3.91 eV per formula unit
Same arrangement of atoms: KAuSnS3

## Crystal structure (±3 kJ/mol per atom)

### SrHf4SnO12
Space group Amm2 (No. 38), 36 atoms in the conventional cell
Cell: a = 8.421 Å, b = 7.616 Å, c = 8.077 Å
Sr ×2 at 0.5000 0.5000 0.5076; neighbours 8 O at 2.40–2.85 Å
Hf ×8 at 0.2310 0.2489 0.7548; neighbours 6 O at 2.02–2.27 Å
Sn ×2 at 0.0000 0.5000 0.0474; neighbours 6 O at 2.09–2.11 Å
O ×4 at 0.7348 0.5000 0.6845; neighbours 2 Hf at 2.02 Å, 1 Sr at 2.44 Å
O ×4 at 0.3040 0.5000 0.2922; neighbours 2 Hf at 2.02 Å, 1 Sr at 2.40 Å
O ×8 at 0.1847 0.6781 0.9930; neighbours 2 Hf at 2.04–2.22 Å, 1 Sn at 2.11 Å
O ×4 at 0.0000 0.6772 0.2449; neighbours 2 Hf at 2.02 Å, 1 Sn at 2.09 Å
O ×4 at 0.5000 0.2618 0.7550; neighbours 2 Hf at 2.27 Å, 2 Sr at 2.70–2.85 Å
Volume 259.0 Å³ per formula unit, formation energy -5090 kJ/mol